Crystal structures (computed, ±0.7 kcal/mol per atom)

Cu3TbS3
Space group R-3 (No. 148), 42 atoms in the conventional cell
Cell: a = 6.690 Å, c = 18.987 Å
Tb ×6 at 0.0000 0.0000 0.8335; neighbours 6 S at 2.73 Å
Cu ×18 at 0.3280 0.3330 0.9567; neighbours 4 S at 2.33–2.41 Å
S ×18 at 0.3333 0.3324 0.7503; neighbours 4 Cu at 2.33–2.41 Å, 2 Tb at 2.73 Å
Volume 122.6 Å³ per formula unit, formation energy -173 kcal/mol
Same arrangement of atoms: Cu3HoS3, Cu3ScS3, Cu3YS3, Cu3GdS3

CuTi5S10
Space group P-1 (No. 2), 16 atoms in the conventional cell
Cell: a = 5.875 Å, b = 6.687 Å, c = 8.213 Å, α = 106.83 °, β = 110.85 °, γ = 90.09 °
Ti ×2 at 0.3067 0.6020 0.1004; neighbours 6 S at 2.40–2.44 Å
Ti ×1 at 0.5000 0.0000 0.5000; neighbours 6 S at 2.42 Å
Ti ×2 at 0.0973 0.1969 0.7068; neighbours 6 S at 2.38–2.48 Å
Cu ×1 at 0.0000 0.5000 0.5000; neighbours 6 S at 2.44 Å
S ×2 at 0.3841 0.3475 0.6006; neighbours 3 Ti at 2.41–2.48 Å, 1 Cu at 2.45 Å
S ×2 at 0.1867 0.9500 0.1999; neighbours 3 Ti at 2.38–2.43 Å
S ×2 at 0.9827 0.5494 0.8032; neighbours 3 Ti at 2.43 Å, 1 Cu at 2.45 Å
S ×2 at 0.7827 0.1482 0.3997; neighbours 3 Ti at 2.42–2.47 Å, 1 Cu at 2.44 Å
S ×2 at 0.5839 0.7492 0.9983; neighbours 3 Ti at 2.40–2.42 Å
Volume 286.6 Å³ per formula unit, formation energy -502 kcal/mol

CuTi3S6
Space group P3m1 (No. 156), 120 atoms in the conventional cell
Cell: a = 6.993 Å, c = 51.415 Å
Ti: neighbours 6 S at 2.36–2.50 Å
Cu: neighbours 4 S at 2.23 Å
S: neighbours 3 Ti at 2.36–2.50 Å, 0 to 1 Cu at 2.23 Å
Volume 181.4 Å³ per formula unit, formation energy -308 kcal/mol

CuTiS4
Space group C2 (No. 5), 24 atoms in the conventional cell
Cell: a = 11.905 Å, b = 6.617 Å, c = 7.055 Å, β = 124.20 °
Ti ×4 at 0.2474 0.7655 0.4927; neighbours 6 S at 2.27–2.55 Å
Cu ×4 at 0.3506 0.9978 0.1282; neighbours 4 S at 2.22–2.32 Å
S ×4 at 0.5019 0.7560 0.3605; neighbours 1 S at 1.99 Å, 1 Cu at 2.27 Å, 1 Ti at 2.55 Å
S ×4 at 0.4992 0.2431 0.3578; neighbours 1 S at 1.99 Å, 1 Cu at 2.27 Å, 1 Ti at 2.55 Å
S ×4 at 0.1878 0.9954 0.2107; neighbours 2 Ti at 2.28–2.52 Å, 1 Cu at 2.32 Å
S ×4 at 0.2951 0.9921 0.7708; neighbours 1 Cu at 2.22 Å, 2 Ti at 2.27–2.44 Å
Volume 114.9 Å³ per formula unit, formation energy -98 kcal/mol

Cu4TiS4
Space group I-42m (No. 121), 18 atoms in the conventional cell
Cell: a = 5.427 Å, c = 10.580 Å
Ti ×2 at 0.0000 0.0000 0.0000; neighbours 4 S at 2.28 Å, 6 Cu at 2.71–2.73 Å
Cu ×4 at 0.5000 0.0000 0.5000; neighbours 4 S at 2.33 Å, 2 Ti at 2.71 Å
Cu ×4 at 0.0000 0.0000 0.2581; neighbours 4 S at 2.33 Å, 1 Ti at 2.73 Å
S ×8 at 0.2427 0.7573 0.1248; neighbours 1 Ti at 2.28 Å, 4 Cu at 2.33 Å
Volume 155.8 Å³ per formula unit, formation energy -153 kcal/mol

Cu3Ti8S16
Space group C2/m (No. 12), 54 atoms in the conventional cell
Cell: a = 11.634 Å, b = 13.582 Å, c = 5.874 Å, β = 90.12 °
Ti ×4 at 0.7472 0.0000 0.9950; neighbours 6 S at 2.41–2.46 Å
Ti ×8 at 0.7522 0.1255 0.5008; neighbours 6 S at 2.40–2.46 Å
Ti ×4 at 0.7500 0.2500 0.0000; neighbours 6 S at 2.42 Å
Cu ×4 at 0.5000 0.8676 0.5000; neighbours 6 S at 2.40–2.52 Å
Cu ×2 at 0.5000 0.5000 0.0000; neighbours 6 S at 2.45 Å
S ×8 at 0.8730 0.1254 0.1671; neighbours 3 Ti at 2.41–2.46 Å, 1 Cu at 2.46 Å
S ×8 at 0.3738 0.7487 0.6694; neighbours 1 Cu at 2.40 Å, 3 Ti at 2.40–2.46 Å
S ×8 at 0.3745 0.8743 0.1654; neighbours 3 Ti at 2.41–2.46 Å, 1 Cu at 2.45 Å
S ×4 at 0.6253 0.0000 0.3308; neighbours 3 Ti at 2.43–2.46 Å, 2 Cu at 2.52 Å
S ×4 at 0.1255 0.0000 0.3362; neighbours 3 Ti at 2.42–2.45 Å, 1 Cu at 2.45 Å
Volume 464.0 Å³ per formula unit, formation energy -815 kcal/mol

CuTi2S4
Space group I-42d (No. 122), 28 atoms in the conventional cell
Cell: a = 8.311 Å, c = 6.957 Å
Ti ×8 at 0.2567 0.2500 0.1250; neighbours 6 S at 2.41–2.48 Å
Cu ×4 at 0.5000 0.0000 0.2500; neighbours 4 S at 2.33 Å
S ×16 at 0.2470 0.5481 0.1308; neighbours 1 Cu at 2.33 Å, 3 Ti at 2.41–2.48 Å
Volume 120.1 Å³ per formula unit, formation energy -194 kcal/mol

CuTi16S32
Space group R3m (No. 160), 147 atoms in the conventional cell
Cell: a = 6.878 Å, c = 67.437 Å
Ti ×9 at 0.1699 0.3398 0.9566; neighbours 6 S at 2.38–2.45 Å
Ti ×9 at 0.5013 0.4987 0.8741; neighbours 6 S at 2.40–2.45 Å
Ti ×3 at 0.3333 0.6667 0.6692; neighbours 6 S at 2.36–2.48 Å
Ti ×3 at 0.3333 0.6667 0.9144; neighbours 6 S at 2.36–2.50 Å
Ti ×3 at 0.6667 0.3333 0.8327; neighbours 6 S at 2.40–2.45 Å
Ti ×9 at 0.3339 0.1669 0.7920; neighbours 6 S at 2.42 Å
Ti ×9 at 0.6649 0.8325 0.7100; neighbours 6 S at 2.40–2.45 Å
Ti ×3 at 0.0000 0.0000 0.7514; neighbours 6 S at 2.39–2.46 Å
Cu ×3 at 0.6667 0.3333 0.9895; neighbours 4 S at 2.22–2.24 Å
S ×9 at 0.3148 0.1574 0.9785; neighbours 1 Cu at 2.22 Å, 3 Ti at 2.45–2.48 Å
S ×3 at 0.3333 0.6667 0.9779; neighbours 3 Ti at 2.42 Å
S ×9 at 0.5003 0.4997 0.9368; neighbours 3 Ti at 2.38–2.50 Å
S ×9 at 0.1677 0.3354 0.8953; neighbours 3 Ti at 2.36–2.45 Å
S ×9 at 0.5005 0.4995 0.8126; neighbours 3 Ti at 2.40–2.42 Å
S ×3 at 0.3333 0.6667 0.8539; neighbours 3 Ti at 2.42 Å
S ×3 at 0.0000 0.0000 0.9368; neighbours 3 Ti at 2.42 Å
S ×3 at 0.6667 0.3333 0.8949; neighbours 3 Ti at 2.42 Å
S ×9 at 0.8333 0.6665 0.8540; neighbours 3 Ti at 2.40–2.45 Å
S ×9 at 0.6680 0.8340 0.7712; neighbours 3 Ti at 2.39–2.43 Å
S ×3 at 0.6667 0.3333 0.7714; neighbours 3 Ti at 2.42 Å
S ×3 at 0.0000 0.0000 0.8125; neighbours 3 Ti at 2.42 Å
S ×3 at 0.3333 0.6667 0.7303; neighbours 3 Ti at 2.40 Å
S ×9 at 0.4987 0.9975 0.6884; neighbours 3 Ti at 2.36–2.45 Å
S ×9 at 0.3326 0.1663 0.7298; neighbours 3 Ti at 2.40–2.46 Å
S ×3 at 0.0000 0.0000 0.6893; neighbours 1 Cu at 2.24 Å, 3 Ti at 2.43 Å
Volume 920.9 Å³ per formula unit, formation energy -1572 kcal/mol